Crystal structures (computed, ±5 kJ/mol per atom)

### Ag4BaMgO8
Space group P-1 (No. 2), 14 atoms in the conventional cell
Cell: a = 4.384 Å, b = 6.223 Å, c = 7.381 Å, α = 85.45 °, β = 77.80 °, γ = 69.52 °
Ba ×1 at 0.0000 0.0000 0.0000; neighbours 12 O at 2.86–3.44 Å
Mg ×1 at 0.0000 0.0000 0.5000; neighbours 6 O at 2.10–2.23 Å
Ag ×2 at 0.5812 0.6615 0.3176; neighbours 6 O at 2.02–2.69 Å
Ag ×2 at 0.2462 0.3405 0.3118; neighbours 6 O at 2.01–2.76 Å
O ×2 at 0.3785 0.0015 0.2716; neighbours 2 Ag at 2.01 Å, 1 Mg at 2.10 Å, 2 Ba at 2.86–3.02 Å
O ×2 at 0.0545 0.7058 0.3268; neighbours 4 Ag at 2.13–2.76 Å, 1 Mg at 2.23 Å, 1 Ba at 2.91 Å
O ×2 at 0.7540 0.2935 0.3295; neighbours 4 Ag at 2.15–2.69 Å, 1 Mg at 2.22 Å, 1 Ba at 2.94 Å
O ×2 at 0.8527 0.5810 0.0011; neighbours 1 O at 1.33 Å, 2 Ag at 2.39–2.42 Å, 2 Ba at 2.90–3.44 Å
Volume 184.4 Å³ per formula unit, formation energy −960 kJ/mol

### Zn2NiIrO6
Space group P2_1/c (No. 14), 20 atoms in the conventional cell
Cell: a = 5.094 Å, b = 5.122 Å, c = 9.082 Å, β = 123.70 °
Zn ×4 at 0.7359 0.9632 0.7454; neighbours 4 O at 1.99–2.02 Å
Ni ×2 at 0.5000 0.5000 0.5000; neighbours 6 O at 1.96–2.08 Å
Ir ×2 at 0.0000 0.5000 0.0000; neighbours 6 O at 1.92–1.98 Å
O ×4 at 0.3595 0.4160 0.2425; neighbours 1 Ir at 1.98 Å, 2 Zn at 2.00–2.02 Å, 1 Ni at 2.08 Å
O ×4 at 0.7351 0.1727 0.5582; neighbours 1 Ir at 1.92 Å, 1 Ni at 1.96 Å, 1 Zn at 2.01 Å
O ×4 at 0.0944 0.1805 0.9279; neighbours 1 Ir at 1.92 Å, 1 Zn at 1.99 Å, 1 Ni at 2.01 Å
Volume 98.6 Å³ per formula unit, formation energy −1104 kJ/mol

### CoP4O12
Space group C2/c (No. 15), 68 atoms in the conventional cell
Cell: a = 9.155 Å, b = 13.781 Å, c = 6.740 Å, β = 109.33 °
Co ×4 at 0.0000 0.1407 0.7500; neighbours 6 O at 1.93–2.03 Å
P ×8 at 0.0625 0.6548 0.0775; neighbours 4 O at 1.49–1.60 Å
P ×8 at 0.6411 0.4276 0.6976; neighbours 4 O at 1.48–1.58 Å
O ×8 at 0.0559 0.6297 0.6353; neighbours 1 P at 1.52 Å
O ×4 at 0.0000 0.1187 0.2500; neighbours 2 P at 1.58 Å
O ×8 at 0.3396 0.3687 0.9786; neighbours 1 P at 1.50 Å, 1 Co at 1.93 Å
O ×8 at 0.3767 0.4660 0.3306; neighbours 1 P at 1.48 Å, 1 Co at 2.03 Å
O ×8 at 0.8965 0.7582 0.3663; neighbours 1 P at 1.49 Å, 1 Co at 1.99 Å
O ×4 at 0.0000 0.3937 0.7500; neighbours 2 P at 1.60 Å
O ×8 at 0.7862 0.5946 0.3994; neighbours 2 P at 1.58 Å
Volume 200.6 Å³ per formula unit, formation energy −3297 kJ/mol

### Li4MgNi3O8
Space group P2/c (No. 13), 32 atoms in the conventional cell
Cell: a = 5.713 Å, b = 5.691 Å, c = 9.906 Å, β = 124.69 °
Li ×2 at 0.5000 0.7510 0.2500; neighbours 6 O at 2.03–2.06 Å
Li ×2 at 0.5000 0.7447 0.7500; neighbours 6 O at 2.00–2.17 Å
Li ×2 at 0.5000 0.0000 0.5000; neighbours 6 O at 2.14–2.17 Å
Li ×2 at 0.5000 0.5000 0.0000; neighbours 6 O at 1.97–2.20 Å
Mg ×2 at 0.0000 0.7517 0.7500; neighbours 6 O at 2.01–2.03 Å
Ni ×2 at 0.0000 0.7479 0.2500; neighbours 6 O at 1.90–2.08 Å
Ni ×2 at 0.0000 0.5000 0.0000; neighbours 6 O at 1.88 Å
Ni ×2 at 0.0000 0.0000 0.0000; neighbours 6 O at 1.91–2.07 Å
O ×4 at 0.7549 0.7277 0.9949; neighbours 3 Ni at 1.89–2.08 Å, 3 Li at 1.97–2.15 Å
O ×4 at 0.2186 0.7487 0.9980; neighbours 2 Ni at 1.89 Å, 1 Mg at 2.03 Å, 3 Li at 2.06–2.14 Å
O ×4 at 0.7824 0.9844 0.2653; neighbours 2 Ni at 1.90–1.92 Å, 1 Mg at 2.01 Å, 3 Li at 2.03–2.17 Å
O ×4 at 0.7850 0.4874 0.7691; neighbours 2 Ni at 1.88 Å, 1 Mg at 2.02 Å, 3 Li at 2.04–2.20 Å
Volume 132.4 Å³ per formula unit, formation energy −2746 kJ/mol

### YAlGe
Space group Cmcm (No. 63), 12 atoms in the conventional cell
Cell: a = 4.011 Å, b = 10.417 Å, c = 5.743 Å
Y ×4 at 0.0000 0.1899 0.7500; neighbours 5 Ge at 2.92–3.08 Å, 6 Al at 3.16–3.54 Å, 6 Y at 3.72–4.01 Å
Al ×4 at 0.0000 0.5000 0.0000; neighbours 4 Ge at 2.70 Å, 2 Al at 2.87 Å, 6 Y at 3.16–3.54 Å
Ge ×4 at 0.0000 0.1058 0.2500; neighbours 4 Al at 2.70 Å, 5 Y at 2.92–3.08 Å
Volume 60.0 Å³ per formula unit, formation energy −213 kJ/mol

### CuScO2
Space group P6_3/mmc (No. 194), 8 atoms in the conventional cell
Cell: a = 3.211 Å, c = 11.377 Å
Sc ×2 at 0.0000 0.0000 0.0000; neighbours 6 O at 2.11 Å
Cu ×2 at 0.6667 0.3333 0.7500; neighbours 2 O at 1.83 Å
O ×4 at 0.3333 0.6667 0.4110; neighbours 1 Cu at 1.83 Å, 3 Sc at 2.11 Å
Volume 50.8 Å³ per formula unit, formation energy −1053 kJ/mol
Same arrangement of atoms: AgSmO2, InAuO2, AgEuO2, AgYO2